Crystal structures (computed, ±0.7 kcal/mol per atom)

ZrNCl
Space group R-3m (No. 166), 18 atoms in the conventional cell
Cell: a = 3.594 Å, c = 27.543 Å
Zr ×6; neighbours 4 N at 2.12–2.16 Å, 3 Cl at 2.74 Å
N ×6; neighbours 4 Zr at 2.12–2.16 Å
Cl ×6; neighbours 3 Zr at 2.74 Å
Volume 51.4 Å³ per formula unit, formation energy -140 kcal/mol

---

ZrNCl
Space group R-3m (No. 166), 18 atoms in the conventional cell
Cell: a = 3.594 Å, c = 27.633 Å
Zr ×6; neighbours 4 N at 2.12–2.16 Å, 3 Cl at 2.74 Å
N ×6; neighbours 4 Zr at 2.12–2.16 Å
Cl ×6; neighbours 3 Zr at 2.74 Å
Volume 51.5 Å³ per formula unit, formation energy -140 kcal/mol

---

ZrNCl
Space group P-3m1 (No. 164), 6 atoms in the conventional cell
Cell: a = 3.326 Å, c = 11.513 Å
Zr ×2; neighbours 3 N at 2.07 Å, 3 Cl at 2.75 Å
N ×2; neighbours 3 Zr at 2.07 Å
Cl ×2; neighbours 3 Zr at 2.75 Å
Volume 55.2 Å³ per formula unit, formation energy -99 kcal/mol

---

Zr6NCl15
Space group Ia-3d (No. 230), 352 atoms in the conventional cell
Cell: a = 21.082 Å
Zr ×96; neighbours 1 N at 2.26 Å, 5 Cl at 2.50–2.59 Å
N ×16; neighbours 6 Zr at 2.26 Å
Cl ×48; neighbours 2 Zr at 2.59 Å
Cl ×96; neighbours 2 Zr at 2.50 Å
Cl ×96; neighbours 2 Zr at 2.51 Å
Volume 585.6 Å³ per formula unit, formation energy -1045 kcal/mol

---

ZrNCl
Space group P-3m1 (No. 164), 6 atoms in the conventional cell
Cell: a = 3.413 Å, c = 11.136 Å
Zr ×2; neighbours 3 N at 2.07 Å, 3 Cl at 2.69 Å
N ×2; neighbours 3 Zr at 2.07 Å
Cl ×2; neighbours 3 Zr at 2.69 Å
Volume 56.2 Å³ per formula unit, formation energy -120 kcal/mol

---

Na2Cl
Space group R-3m (No. 166), 9 atoms in the conventional cell
Cell: a = 3.852 Å, c = 19.959 Å
Na ×6; neighbours 3 Cl at 2.80 Å
Cl ×3; neighbours 6 Na at 2.80 Å
Volume 85.5 Å³ per formula unit, formation energy -90 kcal/mol